Relaxed crystal structures (calculated, ±0.05 eV per atom)

### NdNi2Sb2
Space group P4/nmm (No. 129), 10 atoms in the conventional cell, origin choice 2
Cell: a = 4.428 Å, c = 9.883 Å
Nd ×2 at 0.7500 0.7500 0.7595; neighbours 9 Ni at 3.25–3.77 Å, 9 Sb at 3.33–3.63 Å, 4 Nd at 4.43 Å
Ni ×2 at 0.7500 0.7500 0.3779; neighbours 5 Sb at 2.48–2.52 Å, 5 Nd at 3.41–3.77 Å
Ni ×2 at 0.2500 0.7500 0.0000; neighbours 4 Sb at 2.55 Å, 4 Nd at 3.25 Å
Sb ×2 at 0.7500 0.7500 0.1271; neighbours 5 Ni at 2.48–2.55 Å, 5 Nd at 3.33–3.63 Å
Sb ×2 at 0.2500 0.7500 0.5000; neighbours 4 Ni at 2.52 Å, 4 Sb at 3.13 Å, 4 Nd at 3.39 Å
Volume 96.9 Å³ per formula unit, formation energy -3.83 eV per formula unit

### Li6La3Nb2O12
Space group C2/c (No. 15), 184 atoms in the conventional cell
Cell: a = 18.144 Å, b = 12.683 Å, c = 12.830 Å, β = 135.00 °
Li ×8 at 0.4395 0.6739 0.2812; neighbours 4 O at 1.83–2.27 Å
Li ×8 at 0.6628 0.5584 0.4944; neighbours 4 O at 1.81–2.20 Å
Li ×8 at 0.3292 0.8415 0.2682; neighbours 4 O at 1.82–2.29 Å
Li ×8 at 0.8297 0.8408 0.8904; neighbours 4 O at 1.82–2.28 Å
Li ×8 at 0.3357 0.9428 0.6676; neighbours 4 O at 1.81–2.19 Å
Li ×8 at 0.4396 0.8266 0.5985; neighbours 4 O at 1.82–2.27 Å
La ×8 at 0.2499 1.0000 0.3636; neighbours 8 O at 2.36–2.61 Å
La ×8 at 0.6137 0.7502 0.6138; neighbours 8 O at 2.38–2.64 Å
La ×4 at 0.5000 0.1148 0.7500; neighbours 8 O at 2.42–2.61 Å
La ×4 at 0.0000 0.8849 0.2500; neighbours 8 O at 2.43–2.61 Å
Nb ×4 at 0.2500 0.2500 0.5000; neighbours 6 O at 2.00 Å
Nb ×4 at 0.5000 0.0000 0.5000; neighbours 6 O at 2.01–2.10 Å
Nb ×4 at 0.0000 0.0000 0.0000; neighbours 6 O at 2.01–2.10 Å
Nb ×4 at 0.7500 0.7500 0.0000; neighbours 6 O at 2.00 Å
O ×8 at 0.4708 0.8507 0.4055; neighbours 1 Li at 1.82 Å, 1 Nb at 2.10 Å, 2 La at 2.39–2.44 Å
O ×8 at 0.5574 0.5309 0.1996; neighbours 1 Li at 1.83 Å, 1 Nb at 2.01 Å, 2 La at 2.43–2.53 Å
O ×8 at 0.1495 0.9384 0.1215; neighbours 1 Li at 1.81 Å, 1 Nb at 2.10 Å, 2 La at 2.36–2.46 Å
O ×8 at 0.6059 0.7162 0.4039; neighbours 3 Li at 1.96–2.27 Å, 1 Nb at 2.00 Å, 2 La at 2.61–2.63 Å
O ×8 at 0.6495 0.9388 0.6774; neighbours 1 Li at 1.81 Å, 1 Nb at 2.10 Å, 2 La at 2.36–2.46 Å
O ×8 at 0.7835 0.7989 0.6776; neighbours 3 Li at 1.96–2.28 Å, 1 Nb at 2.00 Å, 2 La at 2.59–2.64 Å
O ×8 at 0.2996 0.1036 0.5822; neighbours 3 Li at 1.95–2.19 Å, 1 Nb at 2.01 Å, 2 La at 2.61 Å
O ×8 at 0.7001 0.3963 0.4825; neighbours 3 Li at 1.94–2.20 Å, 1 Nb at 2.01 Å, 2 La at 2.60 Å
O ×8 at 0.2834 0.7990 0.3893; neighbours 3 Li at 1.96–2.29 Å, 1 Nb at 2.00 Å, 2 La at 2.59–2.64 Å
O ×8 at 0.4421 0.9693 0.5842; neighbours 1 Li at 1.82 Å, 1 Nb at 2.01 Å, 2 La at 2.42–2.52 Å
O ×8 at 0.9711 0.8507 0.0364; neighbours 1 Li at 1.82 Å, 1 Nb at 2.10 Å, 2 La at 2.38–2.44 Å
O ×8 at 0.3941 0.7840 0.6921; neighbours 3 Li at 1.95–2.27 Å, 1 Nb at 2.00 Å, 2 La at 2.61–2.63 Å
Volume 261.0 Å³ per formula unit, formation energy -67.04 eV per formula unit

### W4PCl11
Space group Cmcm (No. 63), 64 atoms in the conventional cell
Cell: a = 9.842 Å, b = 13.096 Å, c = 11.333 Å
P ×4 at 0.5000 0.8298 0.2500; neighbours 1 Cl at 2.01 Å, 4 W at 2.37 Å
W ×16 at 0.3677 0.7220 0.3729; neighbours 1 P at 2.37 Å, 5 Cl at 2.39–2.55 Å, 2 W at 2.60–2.79 Å
Cl ×8 at 0.5000 0.6251 0.9895; neighbours 2 W at 2.39 Å
Cl ×16 at 0.3298 0.8580 0.9860; neighbours 2 W at 2.42–2.55 Å
Cl ×8 at 0.8431 0.0736 0.2500; neighbours 2 W at 2.40 Å
Cl ×4 at 0.5000 0.9833 0.2500; neighbours 1 P at 2.01 Å
Cl ×8 at 0.6860 0.2967 0.2500; neighbours 2 W at 2.47 Å
Volume 365.1 Å³ per formula unit, formation energy -14.72 eV per formula unit